Crystal structure (computed, machine-learned potential, ±0.7 kcal/mol per atom)

### KPO3
Space group P-1 (No. 2), 10 atoms in the conventional cell
Cell: a = 4.860 Å, b = 5.148 Å, c = 7.123 Å, α = 81.26 °, β = 80.87 °, γ = 86.64 °
K ×2; neighbours 7 O at 2.62–3.25 Å
P ×2; neighbours 3 O at 1.51–1.72 Å
O ×2; neighbours 1 P at 1.51 Å, 3 K at 2.62–2.84 Å
O ×2; neighbours 1 O at 1.48 Å, 1 P at 1.72 Å, 2 K at 2.81–2.85 Å
O ×2; neighbours 1 O at 1.48 Å, 1 P at 1.72 Å, 2 K at 2.73–3.25 Å
Volume 86.9 Å³ per formula unit, formation energy -173 kcal/mol